# Relaxed crystal structure (computed, ±5 kJ/mol per atom)

### Rb2Hg7
Space group P-3m1 (No. 164), 9 atoms in the conventional cell
Cell: a = 6.794 Å, c = 6.452 Å
Rb ×2 at 0.3333 0.6667 0.3471; neighbours 15 Hg at 3.60–4.04 Å, 3 Rb at 4.39 Å
Hg ×6 at 0.1799 0.3598 0.8346; neighbours 5 Hg at 3.01–3.13 Å, 4 Rb at 3.60–3.77 Å
Hg ×1 at 0.0000 0.0000 0.5000; neighbours 6 Hg at 3.02 Å, 6 Rb at 4.04 Å
Volume 257.9 Å³ per formula unit, formation energy -179 kJ/mol